Crystal structures (computed, ±3 kJ/mol per atom)

LiFeF4
Space group P3_121 (No. 152), 18 atoms in the conventional cell
Cell: a = 5.174 Å, c = 11.747 Å
Li ×3 at 0.0000 0.4340 0.1667
Fe ×3 at 0.0000 0.4256 0.6667
F ×6 at 0.0730 0.6853 0.2897
F ×6 at 0.0860 0.6738 0.7876
Volume 90.8 Å³ per formula unit, formation energy -1536 kJ/mol
Same arrangement of atoms: GaAsO4, BPO4, GaPO4, BAsO4

---

Li2FeF4
Space group P2_1/c (No. 14), 14 atoms in the conventional cell
Cell: a = 5.879 Å, b = 5.433 Å, c = 5.576 Å, β = 117.38 °
Li ×4 at 0.5452 0.7248 0.0758
Fe ×2 at 0.0000 0.0000 0.0000
F ×4 at 0.3973 0.9185 0.2332
F ×4 at 0.8916 0.7856 0.2149
Volume 79.1 Å³ per formula unit, formation energy -1920 kJ/mol